# Relaxed crystal structures (calculated, machine-learned potential, ±0.7 kcal/mol per atom)

### Li3V2P2O8F3
Space group Pnnm (No. 58), 72 atoms in the conventional cell
Cell: a = 8.952 Å, b = 8.960 Å, c = 10.467 Å
Li ×4 at 0.4756 0.7716 0.5000; neighbours 4 O at 2.07–2.24 Å, 1 F at 2.12 Å
Li ×4 at 0.6362 0.3481 0.0000; neighbours 2 F at 1.80 Å
Li ×4 at 0.7316 0.9749 0.0000; neighbours 4 O at 2.09–2.21 Å, 1 F at 2.10 Å
V ×8 at 0.7478 0.7476 0.1870; neighbours 4 O at 1.93–2.03 Å, 2 F at 1.95 Å
P ×4 at 0.5000 0.5000 0.2731; neighbours 4 O at 1.53 Å
P ×4 at 0.5000 0.0000 0.2505; neighbours 4 O at 1.53 Å
O ×8 at 0.5820 0.1102 0.6623; neighbours 1 P at 1.53 Å, 1 V at 1.98 Å, 1 Li at 2.07 Å
O ×8 at 0.5944 0.5963 0.8168; neighbours 1 P at 1.53 Å, 1 V at 1.93 Å
O ×8 at 0.5975 0.4036 0.6397; neighbours 1 P at 1.53 Å, 1 V at 2.03 Å, 2 Li at 2.21–2.24 Å
O ×8 at 0.6102 0.9180 0.8366; neighbours 1 P at 1.53 Å, 1 V at 1.98 Å, 1 Li at 2.09 Å
F ×8 at 0.7620 0.7586 0.3725; neighbours 1 Li at 1.80 Å, 1 V at 1.95 Å
F ×4 at 0.7391 0.7406 0.0000; neighbours 2 V at 1.96 Å, 2 Li at 2.10–2.12 Å
Volume 209.9 Å³ per formula unit, formation energy -1139 kcal/mol

---

### LiVPO4F
Space group P1 (No. 1), 64 atoms in the conventional cell
Cell: a = 6.169 Å, b = 10.652 Å, c = 10.781 Å, α = 89.23 °, β = 89.93 °, γ = 89.94 °
Li: neighbours 2 to 4 O at 1.83–2.33 Å, 0 to 2 F at 1.89–2.23 Å
V: neighbours 4 O at 1.89–2.08 Å, 2 F at 1.96–2.04 Å
P: neighbours 4 O at 1.47–1.60 Å
O: neighbours 1 P at 1.47–1.60 Å, 0 to 2 V at 1.89–2.08 Å, 0 to 2 Li at 1.83–2.33 Å
F: neighbours 0 to 2 Li at 1.89–2.23 Å, 2 V at 1.96–2.04 Å
Volume 88.5 Å³ per formula unit, formation energy -498 kcal/mol

---

### Li2VPO4F
Space group P2_1/c (No. 14), 72 atoms in the conventional cell
Cell: a = 13.027 Å, b = 5.013 Å, c = 12.738 Å, β = 118.63 °
Li ×4 at 0.8432 0.2737 0.1707; neighbours 4 O at 2.03–2.38 Å, 2 F at 2.12–2.29 Å
Li ×4 at 0.0866 0.2707 0.4164; neighbours 1 F at 2.04 Å, 4 O at 2.05–2.25 Å
Li ×4 at 0.3383 0.2852 0.6709; neighbours 4 O at 2.05–2.25 Å, 1 F at 2.20 Å
Li ×4 at 0.4117 0.7285 0.8317; neighbours 1 F at 1.93 Å, 4 O at 2.00–2.34 Å
V ×4 at 0.9298 0.7263 0.3231; neighbours 2 F at 2.05–2.08 Å, 4 O at 2.07–2.19 Å
V ×4 at 0.4308 0.7732 0.6080; neighbours 2 F at 2.08 Å, 4 O at 2.09–2.21 Å
P ×4 at 0.6660 0.7819 0.0791; neighbours 4 O at 1.53–1.55 Å
P ×4 at 0.1674 0.7819 0.5840; neighbours 4 O at 1.53–1.55 Å
O ×4 at 0.6512 0.0893 0.0712; neighbours 1 P at 1.55 Å, 2 Li at 2.00–2.38 Å, 1 V at 2.21 Å
O ×4 at 0.8943 0.3368 0.3506; neighbours 1 P at 1.53 Å, 1 V at 2.07 Å, 2 Li at 2.08–2.25 Å
O ×4 at 0.7962 0.7087 0.1459; neighbours 1 P at 1.53 Å, 2 Li at 2.05–2.25 Å, 1 V at 2.09 Å
O ×4 at 0.1606 0.0906 0.5873; neighbours 1 P at 1.55 Å, 2 Li at 2.11–2.25 Å, 1 V at 2.19 Å
O ×4 at 0.1074 0.6837 0.4538; neighbours 1 P at 1.54 Å, 2 Li at 2.03–2.11 Å, 1 V at 2.12 Å
O ×4 at 0.2945 0.6852 0.6452; neighbours 1 P at 1.53 Å, 2 Li at 2.07–2.13 Å, 1 V at 2.09 Å
O ×4 at 0.3942 0.3383 0.8534; neighbours 1 P at 1.54 Å, 2 Li at 2.00–2.09 Å, 1 V at 2.11 Å
O ×4 at 0.3869 0.1654 0.5469; neighbours 1 P at 1.53 Å, 2 Li at 2.05–2.34 Å, 1 V at 2.09 Å
F ×4 at 0.9949 0.0388 0.2686; neighbours 3 Li at 2.04–2.29 Å, 2 V at 2.05–2.08 Å
F ×4 at 0.4883 0.9641 0.7714; neighbours 2 Li at 1.93–2.20 Å, 2 V at 2.08 Å
Volume 91.3 Å³ per formula unit, formation energy -555 kcal/mol

---

### Li2VPO4F
Space group Pnma (No. 62), 72 atoms in the conventional cell
Cell: a = 10.492 Å, b = 6.370 Å, c = 10.952 Å
Li ×4 at 0.5265 0.7500 0.2294; neighbours 1 F at 1.86 Å, 4 O at 2.02–2.25 Å
Li ×4 at 0.7342 0.2500 0.4172; neighbours 1 F at 1.87 Å, 4 O at 2.07–2.15 Å
Li ×8 at 0.7389 0.5031 0.1702; neighbours 4 O at 2.01–2.18 Å
V ×4 at 0.5000 0.0000 0.5000; neighbours 4 O at 2.10 Å, 2 F at 2.11 Å
V ×4 at 0.5000 0.0000 0.0000; neighbours 4 O at 2.09 Å, 2 F at 2.10 Å
P ×4 at 0.5149 0.7500 0.7546; neighbours 4 O at 1.54 Å
P ×4 at 0.7466 0.7500 0.4176; neighbours 4 O at 1.53–1.54 Å
O ×4 at 0.5334 0.2500 0.3785; neighbours 1 P at 1.54 Å, 2 V at 2.10 Å, 1 Li at 2.15 Å
O ×8 at 0.5423 0.0553 0.1835; neighbours 1 P at 1.54 Å, 2 Li at 2.02–2.10 Å, 1 V at 2.09 Å
O ×4 at 0.6073 0.2500 0.9309; neighbours 1 P at 1.54 Å, 2 V at 2.09 Å, 1 Li at 2.25 Å
O ×4 at 0.6615 0.7500 0.7569; neighbours 1 P at 1.54 Å, 3 Li at 2.07–2.14 Å
O ×8 at 0.6968 0.5528 0.4836; neighbours 1 P at 1.54 Å, 2 Li at 2.10–2.18 Å, 1 V at 2.10 Å
O ×4 at 0.7131 0.7500 0.2821; neighbours 1 P at 1.53 Å, 3 Li at 2.01–2.04 Å
F ×4 at 0.5503 0.2500 0.6172; neighbours 1 Li at 1.86 Å, 2 V at 2.11 Å
F ×4 at 0.6279 0.7500 0.0260; neighbours 1 Li at 1.87 Å, 2 V at 2.10 Å
Volume 91.5 Å³ per formula unit, formation energy -560 kcal/mol